Relaxed crystal structures (calculated, machine-learned potential, ±5 kJ/mol per atom)

Eu2TlSn
Space group Fm-3m (No. 225), 16 atoms in the conventional cell
Cell: a = 7.875 Å
Eu ×8 at 0.2500 0.2500 0.2500
Tl ×4 at 0.0000 0.0000 0.5000
Sn ×4 at 0.0000 0.0000 0.0000
Volume 122.1 Å³ per formula unit, formation energy -256 kJ/mol
Same arrangement of atoms: Sc2AgZn, Ba2AgBi, Eu2AuSb, Pm2ZnHg

Sr2Cu2TaO7
Space group C2 (No. 5), 48 atoms in the conventional cell
Cell: a = 16.765 Å, b = 5.285 Å, c = 6.955 Å, β = 106.97 °
Sr ×4 at 0.1551 0.4860 0.8575
Sr ×4 at 0.0979 0.9873 0.1482
Ta ×4 at 0.2735 0.5151 0.3591
Cu ×4 at 0.0612 0.9836 0.6618
Cu ×4 at 0.0508 0.4865 0.3636
O ×4 at 0.2616 0.3677 0.6192
O ×4 at 0.0226 0.2273 0.7999
O ×4 at 0.0220 0.7416 0.7997
O ×4 at 0.1224 0.7569 0.5511
O ×4 at 0.1120 0.2181 0.5383
O ×4 at 0.1632 0.4256 0.2211
O ×4 at 0.2006 0.0029 0.8914
Volume 147.4 Å³ per formula unit, formation energy -2633 kJ/mol

Cu2ZnSiTe4
Space group I-42m (No. 121), 16 atoms in the conventional cell
Cell: a = 5.939 Å, c = 11.885 Å
Zn ×2 at 0.5000 0.5000 0.0000
Cu ×4 at 0.0000 0.5000 0.2500
Si ×2 at 0.5000 0.5000 0.5000
Te ×8 at 0.7594 0.7594 0.1280
Volume 209.6 Å³ per formula unit, formation energy -213 kJ/mol
Same arrangement of atoms: CdCu2GeSe4, Cu2FeGeS4, AgCd2InTe4, Cu2HgGeSe4